# Crystal structures (computed, from a machine-learned potential, ±5 kJ/mol per atom)

### BaSn2
Space group P-3m1 (No. 164), 3 atoms in the conventional cell
Cell: a = 4.647 Å, c = 5.501 Å
Ba ×1 at 0.0000 0.0000 0.5000; neighbours 12 Sn at 3.46–4.27 Å, 6 Ba at 4.65 Å
Sn ×2 at 0.6667 0.3333 0.8964; neighbours 3 Sn at 2.91 Å, 6 Ba at 3.46–4.27 Å
Volume 102.9 Å³ per formula unit, formation energy -202 kJ/mol

### MgNd2S4
Space group Fd-3m (No. 227), 56 atoms in the conventional cell, origin choice 2
Cell: a = 11.338 Å
Nd ×16 at 0.7500 0.0000 0.2500; neighbours 6 S at 2.81 Å
Mg ×8 at 0.8750 0.8750 0.8750; neighbours 4 S at 2.50 Å
S ×32 at 0.7525 0.7525 0.2525; neighbours 1 Mg at 2.50 Å, 3 Nd at 2.81 Å
Volume 182.2 Å³ per formula unit, formation energy -1424 kJ/mol

### Bi2MoO6
Space group Pca2_1 (No. 29), 36 atoms in the conventional cell
Cell: a = 5.467 Å, b = 16.115 Å, c = 5.484 Å
Bi ×4 at 0.9767 0.0780 0.0494; neighbours 7 O at 2.17–2.90 Å
Bi ×4 at 0.5188 0.5780 0.0442; neighbours 6 O at 2.16–2.61 Å
Mo ×4 at 0.9910 0.7497 0.0281; neighbours 6 O at 1.76–2.24 Å
O ×4 at 0.4340 0.8587 0.4517; neighbours 1 Mo at 1.85 Å, 2 Bi at 2.44–2.52 Å
O ×4 at 0.2915 0.2339 0.6776; neighbours 2 Mo at 1.77–2.23 Å, 1 Bi at 2.90 Å
O ×4 at 0.1918 0.7330 0.2734; neighbours 2 Mo at 1.76–2.24 Å
O ×4 at 0.9455 0.6400 0.9366; neighbours 1 Mo at 1.85 Å, 2 Bi at 2.38–2.61 Å
O ×4 at 0.7627 0.9994 0.7630; neighbours 4 Bi at 2.17–2.54 Å
O ×4 at 0.2608 0.5010 0.2535; neighbours 4 Bi at 2.16–2.53 Å
Volume 120.8 Å³ per formula unit, formation energy -1415 kJ/mol

### Ca3Zn3Te2O12
Space group I4_132 (No. 214), 160 atoms in the conventional cell
Cell: a = 12.756 Å
Ca ×24 at 0.8750 0.2816 0.4684; neighbours 6 O at 2.24–2.44 Å
Zn ×24 at 0.6250 0.7802 0.4698; neighbours 6 O at 2.01–2.26 Å
Te ×16 at 0.7582 0.2582 0.2418; neighbours 6 O at 1.92 Å
O ×48 at 0.4710 0.4658 0.8487; neighbours 1 Te at 1.92 Å, 2 Zn at 2.01–2.21 Å, 1 Ca at 2.44 Å
O ×48 at 0.3830 0.2819 0.2073; neighbours 1 Te at 1.92 Å, 2 Ca at 2.24–2.28 Å, 1 Zn at 2.26 Å
Volume 259.5 Å³ per formula unit, formation energy -4019 kJ/mol

### ZrCu2Ga
Space group Fm-3m (No. 225), 16 atoms in the conventional cell
Cell: a = 6.171 Å
Zr ×4 at 0.0000 0.0000 0.5000; neighbours 8 Cu at 2.67 Å, 6 Ga at 3.09 Å, 12 Zr at 4.36 Å
Ga ×4 at 0.0000 0.0000 0.0000; neighbours 8 Cu at 2.67 Å, 6 Zr at 3.09 Å
Cu ×8 at 0.7500 0.2500 0.7500; neighbours 4 Zr at 2.67 Å, 4 Ga at 2.67 Å, 6 Cu at 3.09 Å
Volume 58.8 Å³ per formula unit, formation energy -136 kJ/mol

### Mn2Pd3CuIn2
Space group R3m (No. 160), 24 atoms in the conventional cell
Cell: a = 4.450 Å, c = 21.837 Å
Mn ×3 at 0.3333 0.6667 0.4160; neighbours 5 Pd at 2.72–2.75 Å, 3 Cu at 2.72 Å, 6 In at 3.13–3.15 Å
Mn ×3 at 0.6667 0.3333 0.5841; neighbours 1 Cu at 2.70 Å, 7 Pd at 2.72–2.74 Å, 6 In at 3.15–3.17 Å
In ×3 at 0.6667 0.3333 0.3345; neighbours 5 Pd at 2.71–2.75 Å, 3 Cu at 2.71 Å, 6 Mn at 3.13–3.15 Å
In ×3 at 0.0000 0.0000 0.4990; neighbours 7 Pd at 2.72–2.75 Å, 1 Cu at 2.72 Å, 6 Mn at 3.15–3.17 Å
Cu ×3 at 0.0000 0.0000 0.3746; neighbours 4 Mn at 2.70–2.72 Å, 4 In at 2.71 Å, 6 Pd at 3.14 Å
Pd ×3 at 0.3333 0.6667 0.5418; neighbours 4 Mn at 2.73–2.75 Å, 4 In at 2.73–2.75 Å, 6 Pd at 3.14 Å
Pd ×3 at 0.6667 0.3333 0.4587; neighbours 4 In at 2.71 Å, 4 Mn at 2.73 Å, 3 Pd at 3.14 Å, 3 Cu at 3.16 Å
Pd ×3 at 0.0000 0.0000 0.6249; neighbours 4 Mn at 2.72 Å, 4 In at 2.73–2.75 Å, 3 Cu at 3.14 Å, 3 Pd at 3.15 Å
Volume 124.8 Å³ per formula unit, formation energy -366 kJ/mol

---

# Crystal structures (±0.04 eV per atom)

Rb3U2Ge2O11
Space group P2_1/c (No. 14), 72 atoms in the conventional cell
Cell: a = 6.942 Å, b = 12.175 Å, c = 15.641 Å, β = 105.34 °
Rb ×4 at 0.5050 0.8505 0.0881; neighbours 7 O at 2.84–3.31 Å
Rb ×4 at 0.4517 0.6600 0.3376; neighbours 9 O at 2.75–3.73 Å
Rb ×4 at 0.9898 0.6730 0.0759; neighbours 8 O at 2.84–3.59 Å
U ×4 at 0.1540 0.9418 0.2558; neighbours 6 O at 2.00–2.23 Å
U ×2 at 0.0000 0.0000 0.0000; neighbours 6 O at 1.86–2.26 Å
U ×2 at 0.5000 0.5000 0.0000; neighbours 6 O at 1.84–2.25 Å
Ge ×4 at 0.2972 0.0731 0.6755; neighbours 4 O at 1.73–1.77 Å
Ge ×4 at 0.9571 0.7070 0.3410; neighbours 4 O at 1.73–1.77 Å
O ×4 at 0.6897 0.4776 0.9048; neighbours 1 Ge at 1.73 Å, 1 U at 2.25 Å, 1 Rb at 2.84 Å
O ×4 at 0.1648 0.4749 0.2486; neighbours 1 Ge at 1.75 Å, 1 U at 2.23 Å, 3 Rb at 3.09–3.59 Å
O ×4 at 0.9061 0.2315 0.7240; neighbours 1 Ge at 1.73 Å, 1 U at 2.19 Å, 2 Rb at 2.75–3.24 Å
O ×4 at 0.4637 0.6090 0.7613; neighbours 1 Ge at 1.75 Å, 1 U at 2.22 Å, 3 Rb at 2.84–3.73 Å
O ×4 at 0.7932 0.6130 0.2754; neighbours 1 Ge at 1.74 Å, 1 U at 2.19 Å, 1 Rb at 2.85 Å
O ×4 at 0.7721 0.0239 0.6143; neighbours 2 U at 2.00–2.25 Å, 1 Rb at 2.98 Å
O ×4 at 0.7409 0.5547 0.4757; neighbours 1 U at 1.86 Å, 3 Rb at 2.84–3.03 Å
O ×4 at 0.1850 0.1935 0.6204; neighbours 2 Ge at 1.77 Å, 2 Rb at 3.00–3.02 Å
O ×4 at 0.0830 0.9041 0.1241; neighbours 2 U at 2.04–2.21 Å, 2 Rb at 2.94–3.19 Å
O ×4 at 0.1090 0.8564 0.9343; neighbours 1 Ge at 1.74 Å, 1 U at 2.26 Å, 3 Rb at 3.14–3.40 Å
O ×4 at 0.5478 0.6491 0.0032; neighbours 1 U at 1.84 Å, 3 Rb at 2.84–3.41 Å
Volume 318.7 Å³ per formula unit, formation energy -48.64 eV per formula unit

LiSrCoNdO4
Space group Cm (No. 8), 16 atoms in the conventional cell
Cell: a = 11.197 Å, b = 3.308 Å, c = 5.620 Å, β = 106.46 °
Sr ×2 at 0.5233 0.0000 0.4771; neighbours 7 O at 2.48–2.59 Å
Li ×2 at 0.2742 0.5000 0.3301; neighbours 5 O at 2.02–2.32 Å
Nd ×2 at 0.3132 0.0000 0.8365; neighbours 7 O at 2.34–2.54 Å
Co ×2 at 0.5764 0.5000 0.0371; neighbours 5 O at 2.01–2.34 Å
O ×2 at 0.4189 0.5000 0.1411; neighbours 1 Co at 2.01 Å, 1 Li at 2.17 Å, 2 Nd at 2.43 Å, 2 Sr at 2.53 Å
O ×2 at 0.4130 0.5000 0.6683; neighbours 1 Li at 2.09 Å, 2 Nd at 2.34 Å, 1 Co at 2.34 Å, 2 Sr at 2.48 Å
O ×2 at 0.1871 0.0000 0.4026; neighbours 2 Li at 2.02 Å, 1 Co at 2.08 Å, 1 Nd at 2.45 Å, 2 Sr at 2.59 Å
O ×2 at 0.6568 0.0000 0.9166; neighbours 2 Co at 2.09 Å, 1 Li at 2.32 Å, 1 Sr at 2.50 Å, 2 Nd at 2.54 Å
Volume 99.8 Å³ per formula unit, formation energy -20.79 eV per formula unit

CaSnS3
Space group Pnma (No. 62), 20 atoms in the conventional cell
Cell: a = 6.982 Å, b = 9.486 Å, c = 6.568 Å
Ca ×4 at 0.4060 0.7500 0.4654; neighbours 8 S at 2.77–3.36 Å
Sn ×4 at 0.0000 0.5000 0.5000; neighbours 6 S at 2.54–2.56 Å
S ×4 at 0.0419 0.7500 0.6334; neighbours 2 Sn at 2.54 Å, 2 Ca at 2.77–2.80 Å
S ×8 at 0.1885 0.9366 0.1831; neighbours 2 Sn at 2.54–2.56 Å, 3 Ca at 2.82–3.36 Å
Volume 108.7 Å³ per formula unit, formation energy -5.91 eV per formula unit